## Crystal structures (computed, ±0.05 eV/atom)

### CuAs2S4O8F12
Space group P2_1/c (No. 14), 54 atoms in the conventional cell
Cell: a = 7.450 Å, b = 12.834 Å, c = 8.831 Å, β = 104.36 °
Cu ×2; neighbours 4 O at 1.97 Å, 2 F at 2.23 Å
As ×4; neighbours 6 F at 1.71–1.76 Å
S ×4; neighbours 2 O at 1.42–1.46 Å
S ×4; neighbours 2 O at 1.42–1.46 Å
O ×4; neighbours 1 S at 1.46 Å, 1 Cu at 1.98 Å
O ×4; neighbours 1 S at 1.42 Å
O ×4; neighbours 1 S at 1.42 Å
O ×4; neighbours 1 S at 1.46 Å, 1 Cu at 1.97 Å
F ×4; neighbours 1 As at 1.76 Å, 1 Cu at 2.23 Å
F ×4; neighbours 1 As at 1.71 Å
F ×4; neighbours 1 As at 1.72 Å
F ×4; neighbours 1 As at 1.73 Å
F ×4; neighbours 1 As at 1.72 Å
F ×4; neighbours 1 As at 1.71 Å
Volume 409.0 Å³ per formula unit, formation energy -1.752 eV/atom

---

### Fe3CuAs2
Space group P-4m2 (No. 115), 6 atoms in the conventional cell
Cell: a = 3.659 Å, c = 6.022 Å
Fe ×2; neighbours 5 As at 2.41–2.60 Å, 6 Fe at 2.68–3.34 Å, 2 Cu at 2.68 Å
Fe ×1; neighbours 4 As at 2.47 Å, 4 Cu at 2.59 Å, 4 Fe at 2.68 Å
Cu ×1; neighbours 4 As at 2.47 Å, 8 Fe at 2.59–2.68 Å
As ×2; neighbours 7 Fe at 2.41–2.60 Å, 2 Cu at 2.47 Å
Volume 80.6 Å³ per formula unit, formation energy 0.013 eV/atom
Same arrangement of atoms: CrFe3As2

---

### MgCuFe2H2As2O10
Space group P1 (No. 1), 18 atoms in the conventional cell
Cell: a = 5.812 Å, b = 6.056 Å, c = 7.367 Å, α = 69.39 °, β = 67.84 °, γ = 64.17 °
Mg ×1; neighbours 4 O at 1.97–2.07 Å
Fe ×1; neighbours 5 O at 1.83–2.08 Å
Fe ×1; neighbours 6 O at 1.90–2.24 Å
Cu ×1; neighbours 4 O at 1.90–1.96 Å
As ×1; neighbours 4 O at 1.66–1.71 Å
As ×1; neighbours 3 O at 1.73–1.81 Å
H ×1; neighbours 1 O at 0.99 Å
H ×1; neighbours 1 O at 0.97 Å
O ×1; neighbours 1 As at 1.66 Å, 1 Fe at 1.96 Å
O ×1; neighbours 1 As at 1.73 Å, 1 Fe at 1.90 Å
O ×1; neighbours 1 H at 0.99 Å, 1 As at 1.71 Å
O ×1; neighbours 1 H at 0.97 Å, 1 Fe at 2.00 Å, 1 Mg at 2.01 Å
O ×1; neighbours 1 As at 1.69 Å, 1 Cu at 1.94 Å, 1 Fe at 2.08 Å
O ×1; neighbours 1 As at 1.77 Å, 1 Cu at 1.90 Å, 1 Fe at 2.24 Å
O ×1; neighbours 1 As at 1.69 Å, 1 Mg at 2.07 Å, 1 Fe at 2.11 Å
O ×1; neighbours 1 As at 1.81 Å, 1 Fe at 1.96 Å, 1 Mg at 1.97 Å
O ×1; neighbours 2 Fe at 1.83–1.96 Å, 1 Cu at 1.94 Å
O ×1; neighbours 1 Cu at 1.96 Å, 1 Mg at 1.98 Å, 2 Fe at 2.00–2.04 Å
Volume 210.6 Å³ per formula unit, formation energy -1.503 eV/atom

---

### CuFe2H2As2O10
Space group P-1 (No. 2), 17 atoms in the conventional cell
Cell: a = 4.936 Å, b = 5.218 Å, c = 9.215 Å, α = 84.54 °, β = 75.49 °, γ = 63.33 °
Fe ×2; neighbours 5 O at 1.90–2.08 Å
Cu ×1; neighbours 4 O at 1.87–2.04 Å
As ×2; neighbours 4 O at 1.67–1.71 Å
H ×2; neighbours 1 O at 0.98 Å
O ×2; neighbours 1 As at 1.71 Å, 1 Cu at 2.04 Å, 1 Fe at 2.08 Å
O ×2; neighbours 1 As at 1.67 Å, 1 Cu at 1.87 Å
O ×2; neighbours 1 H at 0.98 Å, 2 Fe at 1.91–2.00 Å
O ×2; neighbours 1 As at 1.70 Å, 1 Fe at 1.91 Å
O ×2; neighbours 1 As at 1.67 Å, 1 Fe at 1.90 Å
Volume 205.3 Å³ per formula unit, formation energy -1.365 eV/atom

---

### CuFe2H2As2O10
Space group P-1 (No. 2), 17 atoms in the conventional cell
Cell: a = 5.041 Å, b = 5.283 Å, c = 7.668 Å, α = 104.18 °, β = 105.58 °, γ = 101.25 °
Fe ×2; neighbours 6 O at 1.89–2.24 Å
Cu ×1; neighbours 6 O at 1.91–2.38 Å
As ×2; neighbours 4 O at 1.65–1.76 Å
H ×2; neighbours 1 O at 0.99 Å
O ×2; neighbours 1 As at 1.65 Å, 1 Fe at 2.01 Å, 1 Cu at 2.38 Å
O ×2; neighbours 1 H at 0.99 Å, 1 As at 1.76 Å, 1 Fe at 2.24 Å
O ×2; neighbours 1 As at 1.68 Å, 1 Cu at 2.00 Å, 1 Fe at 2.09 Å
O ×2; neighbours 1 As at 1.67 Å, 1 Fe at 2.04 Å
O ×2; neighbours 2 Fe at 1.89–1.93 Å, 1 Cu at 1.91 Å
Volume 183.1 Å³ per formula unit, formation energy -1.359 eV/atom

---

### CuFe2As2O14
Space group P2_1/c (No. 14), 38 atoms in the conventional cell
Cell: a = 9.070 Å, b = 9.405 Å, c = 5.604 Å, β = 99.24 °
Fe ×4; neighbours 6 O at 1.69–2.22 Å
Cu ×2; neighbours 4 O at 1.82–2.14 Å
As ×4; neighbours 4 O at 1.67–1.70 Å
O ×4; neighbours 1 As at 1.70 Å, 2 Fe at 1.99–2.22 Å
O ×4; neighbours 1 As at 1.67 Å, 1 Fe at 1.92 Å
O ×4; neighbours 1 As at 1.68 Å, 1 Cu at 1.82 Å
O ×4; neighbours 1 As at 1.70 Å, 1 Fe at 1.86 Å
O ×4; neighbours 2 Fe at 1.69–2.06 Å
O ×4; neighbours 1 O at 1.21 Å
O ×4; neighbours 1 O at 1.21 Å, 1 Cu at 2.14 Å
Volume 235.9 Å³ per formula unit, formation energy -0.899 eV/atom